Crystal structures (computed, machine-learned potential, ±5 kJ/mol per atom)

### Na3TaS4
Space group Fdd2 (No. 43), 256 atoms in the conventional cell
Cell: a = 26.954 Å, b = 28.314 Å, c = 7.868 Å
Na ×8 at 0.2500 0.2500 0.6723; neighbours 6 S at 2.84–3.25 Å
Na ×8 at 0.2500 0.2500 0.1890; neighbours 6 S at 2.86–3.26 Å
Na ×16 at 0.2527 0.0035 0.1998; neighbours 6 S at 2.79–3.12 Å
Na ×16 at 0.3707 0.2779 0.9090; neighbours 6 S at 2.80–2.94 Å
Na ×16 at 0.3440 0.1070 0.5595; neighbours 6 S at 2.89–3.21 Å
Na ×16 at 0.2240 0.1269 0.4158; neighbours 6 S at 2.81–2.97 Å
Na ×16 at 0.1392 0.0932 0.8481; neighbours 6 S at 2.91–3.39 Å
Ta ×16 at 0.3768 0.4933 0.2304; neighbours 4 S at 2.27 Å
Ta ×16 at 0.2603 0.1354 0.9852; neighbours 4 S at 2.26–2.28 Å
S ×16 at 0.3335 0.0009 0.4831; neighbours 1 Ta at 2.28 Å, 5 Na at 2.89–3.12 Å
S ×16 at 0.4040 0.0645 0.8276; neighbours 1 Ta at 2.28 Å, 5 Na at 2.82–3.39 Å
S ×16 at 0.3252 0.4633 0.4316; neighbours 1 Ta at 2.27 Å, 4 Na at 2.88–3.09 Å
S ×16 at 0.4437 0.4462 0.1873; neighbours 1 Ta at 2.27 Å, 4 Na at 2.84–2.97 Å
S ×16 at 0.2500 0.0943 0.7415; neighbours 1 Ta at 2.26 Å, 4 Na at 2.79–3.10 Å
S ×16 at 0.3003 0.0915 0.1844; neighbours 1 Ta at 2.27 Å, 5 Na at 2.80–3.21 Å
S ×16 at 0.1852 0.1563 0.0960; neighbours 1 Ta at 2.28 Å, 5 Na at 2.81–3.26 Å
S ×16 at 0.3050 0.2013 0.9323; neighbours 1 Ta at 2.26 Å, 4 Na at 2.81–2.91 Å
Volume 187.6 Å³ per formula unit, formation energy -1008 kJ/mol

---

### Sr2ErTaO6
Space group P2_1/c (No. 14), 20 atoms in the conventional cell
Cell: a = 5.777 Å, b = 5.844 Å, c = 10.014 Å, β = 125.07 °
Sr ×4 at 0.7573 0.5353 0.2497; neighbours 10 O at 2.50–3.32 Å
Er ×2 at 0.5000 0.0000 0.0000; neighbours 6 O at 2.22 Å
Ta ×2 at 0.0000 0.0000 0.5000; neighbours 6 O at 1.99 Å
O ×4 at 0.6855 0.9773 0.2644; neighbours 1 Ta at 1.99 Å, 1 Er at 2.22 Å, 4 Sr at 2.50–3.32 Å
O ×4 at 0.1524 0.2750 0.4566; neighbours 1 Ta at 2.00 Å, 1 Er at 2.22 Å, 3 Sr at 2.53–2.90 Å
O ×4 at 0.2342 0.8017 0.4599; neighbours 1 Ta at 1.99 Å, 1 Er at 2.22 Å, 3 Sr at 2.53–2.90 Å
Volume 138.4 Å³ per formula unit, formation energy -3414 kJ/mol

---

### CdYb2Se4
Space group Fd-3m (No. 227), 56 atoms in the conventional cell, origin choice 2
Cell: a = 11.517 Å
Yb ×16 at 0.2500 0.2500 0.0000; neighbours 6 Se at 2.80 Å
Cd ×8 at 0.1250 0.6250 0.1250; neighbours 4 Se at 2.63 Å
Se ×32 at 0.9930 0.7570 0.9930; neighbours 1 Cd at 2.63 Å, 3 Yb at 2.80 Å
Volume 190.9 Å³ per formula unit, formation energy -1049 kJ/mol

---

### CoH15N6Cl2O2
Space group Pna2_1 (No. 33), 104 atoms in the conventional cell
Cell: a = 16.010 Å, b = 7.997 Å, c = 8.874 Å
Co ×4 at 0.6544 0.6292 0.0983; neighbours 3 H at 1.46–1.67 Å, 3 N at 1.89–2.02 Å, 1 O at 1.93 Å
H ×4 at 0.6947 0.2403 0.2894; neighbours 1 H at 0.74 Å
H ×4 at 0.8901 0.0662 0.1898; neighbours 1 N at 1.02 Å
H ×4 at 0.5440 0.1078 0.3666; neighbours 1 N at 1.01 Å
H ×4 at 0.7097 0.5623 0.2420; neighbours 1 Co at 1.64 Å
H ×4 at 0.1007 0.1586 0.0525; neighbours 1 O at 0.99 Å
H ×4 at 0.6659 0.5856 0.2806; neighbours 1 Co at 1.67 Å
H ×4 at 0.5255 0.4735 0.0574; neighbours 1 O at 0.99 Å
H ×4 at 0.4658 0.9578 0.3247; neighbours 1 N at 1.02 Å
H ×4 at 0.3615 0.5742 0.3383; neighbours 1 N at 1.03 Å
H ×4 at 0.7026 0.9112 0.0301; neighbours 1 N at 1.02 Å
H ×4 at 0.7877 0.7996 0.0629; neighbours 1 N at 1.02 Å
H ×4 at 0.7299 0.8663 0.2033; neighbours 1 N at 1.02 Å
H ×4 at 0.5031 0.7487 0.1871; neighbours 1 N at 1.03 Å
H ×4 at 0.7827 0.7158 0.7197; neighbours 1 H at 0.74 Å
H ×4 at 0.7779 0.0232 0.5439; neighbours 1 Co at 1.46 Å
N ×4 at 0.3709 0.3321 0.3928; neighbours 1 O at 1.22 Å, 1 N at 1.29 Å, 1 Co at 1.89 Å
N ×4 at 0.5263 0.9980 0.3198; neighbours 2 H at 1.01 Å, 1 N at 1.30 Å
N ×4 at 0.3732 0.4551 0.2991; neighbours 2 H at 1.02 Å, 1 N at 1.29 Å
N ×4 at 0.5657 0.7772 0.1888; neighbours 1 H at 1.03 Å, 1 N at 1.26 Å, 1 Co at 2.02 Å
N ×4 at 0.7276 0.8195 0.0970; neighbours 3 H at 1.02 Å, 1 Co at 1.92 Å
N ×4 at 0.5849 0.9111 0.2562; neighbours 2 N at 1.26–1.30 Å
Cl ×4 at 0.9216 0.9022 0.9843
Cl ×4 at 0.8425 0.6831 0.4014
O ×4 at 0.3843 0.1920 0.3444; neighbours 1 N at 1.22 Å
O ×4 at 0.5790 0.4417 0.1047; neighbours 2 H at 0.99 Å, 1 Co at 1.93 Å
Volume 284.0 Å³ per formula unit, formation energy -597 kJ/mol

---

### Mg149Se
Space group Pm (No. 6), 150 atoms in the conventional cell
Cell: a = 15.902 Å, b = 15.547 Å, c = 15.904 Å, β = 119.98 °
Mg: neighbours 0 to 1 Se at 2.66–3.25 Å, 8 to 12 Mg at 3.09–3.23 Å
Se: neighbours 6 Mg at 2.66–3.25 Å
Volume 3405.6 Å³ per formula unit, formation energy -104 kJ/mol

---

### Lu2FeB6
Space group Pbam (No. 55), 36 atoms in the conventional cell
Cell: a = 8.949 Å, b = 11.288 Å, c = 3.463 Å
Lu ×4 at 0.3223 0.5854 0.5000; neighbours 14 B at 2.63–2.71 Å, 3 Fe at 3.01–3.12 Å, 6 Lu at 3.39–3.72 Å
Lu ×4 at 0.9428 0.6290 0.5000; neighbours 12 B at 2.50–2.53 Å, 2 Fe at 2.78 Å, 8 Lu at 3.09–4.64 Å
Fe ×4 at 0.6384 0.6796 0.5000; neighbours 10 B at 2.25–2.31 Å, 5 Lu at 2.78–3.12 Å, 2 Fe at 3.46 Å
B ×4 at 0.5540 0.5670 0.0000; neighbours 3 B at 1.74–1.80 Å, 2 Fe at 2.28 Å, 4 Lu at 2.68–2.71 Å
B ×4 at 0.7475 0.5811 0.0000; neighbours 3 B at 1.74–1.81 Å, 2 Fe at 2.28 Å, 4 Lu at 2.52–2.63 Å
B ×4 at 0.7908 0.7348 0.0000; neighbours 3 B at 1.69–1.83 Å, 2 Fe at 2.29 Å, 4 Lu at 2.51–2.68 Å
B ×4 at 0.6314 0.8148 0.0000; neighbours 3 B at 1.69–1.78 Å, 2 Fe at 2.31 Å, 4 Lu at 2.50–2.68 Å
B ×4 at 0.9837 0.7883 0.0000; neighbours 3 B at 1.75–1.83 Å, 2 Fe at 2.25 Å, 4 Lu at 2.52–2.67 Å
B ×4 at 0.6058 0.9710 0.0000; neighbours 3 B at 1.78–2.00 Å, 6 Lu at 2.52–2.68 Å
Volume 87.5 Å³ per formula unit, formation energy -619 kJ/mol

Crystal structure (±1.2 kcal/mol per atom)

Mg14WBi
Space group P-6m2 (No. 187), 16 atoms in the conventional cell
Cell: a = 6.290 Å, c = 10.137 Å
Mg ×3 at 0.9969 0.4984 0.0000
Mg ×3 at 0.0018 0.5009 0.5000
Mg ×6 at 0.1623 0.8377 0.2361
Mg ×2 at 0.6667 0.3333 0.2537
Bi ×1 at 0.0000 0.0000 0.5000
W ×1 at 0.0000 0.0000 0.0000
Volume 347.3 Å³ per formula unit, formation energy 44 kcal/mol
Same arrangement of atoms: Mg14SnSb, KCaMg14, SrMg14Ce, Mg14CeCd